# Crystal structures (computed, from a machine-learned potential, ±3 kJ/mol per atom)

Li2VP2O7
Space group Cmcm (No. 63), 48 atoms in the conventional cell
Cell: a = 12.523 Å, b = 7.181 Å, c = 5.754 Å
Li ×8 at 0.2074 0.0000 0.0000; neighbours 4 O at 1.87–1.94 Å
V ×4 at 0.0000 0.2413 0.7500; neighbours 5 O at 2.13–2.26 Å
P ×8 at 0.3862 0.8242 0.2500; neighbours 4 O at 1.49–1.67 Å
O ×4 at 0.0000 0.4444 0.2500; neighbours 2 P at 1.67 Å, 1 V at 2.26 Å
O ×16 at 0.3906 0.7071 0.0306; neighbours 1 P at 1.52 Å, 1 Li at 1.94 Å, 1 V at 2.13 Å
O ×8 at 0.1995 0.5320 0.7500; neighbours 1 P at 1.49 Å, 2 Li at 1.87 Å
Volume 129.4 Å³ per formula unit, formation energy -2916 kJ/mol

Li7V3P8O29
Space group P1 (No. 1), 94 atoms in the conventional cell
Cell: a = 9.641 Å, b = 9.661 Å, c = 13.656 Å, α = 89.72 °, β = 89.61 °, γ = 60.09 °
Li: neighbours 4 to 5 O at 1.82–2.41 Å
V: neighbours 6 O at 1.76–2.05 Å
P: neighbours 4 O at 1.48–1.63 Å
O: neighbours 1 to 2 P at 1.48–1.63 Å, 0 to 2 Li at 1.82–2.41 Å, 0 to 1 V at 1.76–2.05 Å
Volume 551.3 Å³ per formula unit, formation energy -11687 kJ/mol


Li6V3P8O29
Space group P1 (No. 1), 92 atoms in the conventional cell
Cell: a = 9.576 Å, b = 9.587 Å, c = 13.833 Å, α = 90.31 °, β = 90.15 °, γ = 119.95 °
Li: neighbours 3 to 5 O at 1.79–2.42 Å
V: neighbours 6 O at 1.77–2.06 Å
P: neighbours 4 O at 1.45–1.61 Å
O: neighbours 1 to 2 P at 1.45–1.61 Å, 0 to 2 Li at 1.79–2.42 Å, 0 to 1 V at 1.77–2.06 Å
Volume 550.1 Å³ per formula unit, formation energy -11242 kJ/mol

Li5V3P8O29
Space group P1 (No. 1), 90 atoms in the conventional cell
Cell: a = 9.524 Å, b = 9.528 Å, c = 13.934 Å, α = 88.13 °, β = 87.69 °, γ = 60.35 °
Li: neighbours 3 to 4 O at 1.84–2.17 Å
V: neighbours 6 O at 1.78–2.03 Å
P: neighbours 4 O at 1.46–1.61 Å
O: neighbours 1 to 2 P at 1.46–1.61 Å, 0 to 3 Li at 1.84–2.17 Å, 0 to 1 V at 1.78–2.03 Å
Volume 548.9 Å³ per formula unit, formation energy -10754 kJ/mol

Li5V3P8O29
Space group P1 (No. 1), 90 atoms in the conventional cell
Cell: a = 9.534 Å, b = 9.538 Å, c = 14.053 Å, α = 87.66 °, β = 88.19 °, γ = 60.07 °
Li: neighbours 4 O at 1.83–2.38 Å
V: neighbours 6 O at 1.76–2.06 Å
P: neighbours 4 O at 1.46–1.61 Å
O: neighbours 1 to 2 P at 1.46–1.61 Å, 0 to 3 Li at 1.83–2.38 Å, 0 to 1 V at 1.76–2.06 Å
Volume 553.3 Å³ per formula unit, formation energy -10755 kJ/mol

Li7V7P8O34
Space group P2_1 (No. 4), 112 atoms in the conventional cell
Cell: a = 7.974 Å, b = 19.724 Å, c = 9.698 Å, β = 112.06 °
Li ×2 at 0.1147 0.9979 0.2633
Li ×2 at 0.7149 0.6205 0.8150
Li ×2 at 0.7258 0.8813 0.3172
Li ×2 at 0.4760 0.0646 0.8797
Li ×2 at 0.7006 0.7072 0.0964
Li ×2 at 0.4707 0.4322 0.3697
Li ×2 at 0.6989 0.7932 0.5958
V ×2 at 0.0107 0.3370 0.8013
V ×2 at 0.8903 0.9203 0.8610
V ×2 at 0.0091 0.1595 0.3001
V ×2 at 0.8904 0.5803 0.3585
V ×2 at 0.7393 0.3543 0.9541
V ×2 at 0.7361 0.1469 0.4525
V ×2 at 0.5080 0.9996 0.2498
P ×2 at 0.0761 0.2655 0.0941
P ×2 at 0.8455 0.5100 0.0526
P ×2 at 0.0766 0.2342 0.5918
P ×2 at 0.6046 0.9166 0.0099
P ×2 at 0.6559 0.1383 0.1510
P ×2 at 0.8455 0.9900 0.5547
P ×2 at 0.6072 0.5805 0.5138
P ×2 at 0.6565 0.3665 0.6519
O ×2 at 0.8613 0.6971 0.8263
O ×2 at 0.8180 0.8217 0.7978
O ×2 at 0.9685 0.3867 0.9499
O ×2 at 0.8756 0.7637 0.0465
O ×2 at 0.0486 0.5156 0.0877
O ×2 at 0.8645 0.8037 0.3333
O ×2 at 0.8180 0.6788 0.2975
O ×2 at 0.7460 0.3070 0.7626
O ×2 at 0.9672 0.1159 0.4520
O ×2 at 0.8243 0.1047 0.1412
O ×2 at 0.8727 0.7337 0.5473
O ×2 at 0.0497 0.9857 0.5915
O ×2 at 0.8745 0.2742 0.0620
O ×2 at 0.7790 0.8997 0.1438
O ×2 at 0.6378 0.9285 0.8659
O ×2 at 0.7472 0.5236 0.8828
O ×2 at 0.8225 0.4363 0.0988
O ×2 at 0.7782 0.5611 0.1384
O ×2 at 0.5668 0.4041 0.7516
O ×2 at 0.7351 0.1968 0.2655
O ×2 at 0.5367 0.9840 0.0517
O ×2 at 0.8205 0.4057 0.6483
O ×2 at 0.8753 0.2263 0.5630
O ×2 at 0.7864 0.5910 0.6504
O ×2 at 0.6400 0.5702 0.3695
O ×2 at 0.7486 0.9735 0.3878
O ×2 at 0.8202 0.0642 0.5981
O ×2 at 0.7805 0.9395 0.6432
O ×2 at 0.5729 0.0951 0.2490
O ×2 at 0.4913 0.6529 0.9954
O ×2 at 0.5264 0.3573 0.0068
O ×2 at 0.5339 0.5140 0.5539
O ×2 at 0.4852 0.8491 0.4953
O ×2 at 0.5141 0.1420 0.4951
Volume 706.8 Å³ per formula unit, formation energy -13681 kJ/mol

Li2V5P4O16
Space group P-1 (No. 2), 27 atoms in the conventional cell
Cell: a = 5.070 Å, b = 7.794 Å, c = 7.888 Å, α = 106.27 °, β = 94.91 °, γ = 99.08 °
Li ×2 at 0.6046 0.0537 0.3049
V ×2 at 0.0737 0.2577 0.7788
V ×1 at 0.0000 0.0000 0.0000
V ×2 at 0.6101 0.3996 0.6535
P ×2 at 0.1526 0.1886 0.4344
P ×2 at 0.6115 0.3025 0.0516
O ×2 at 0.3036 0.2342 0.9990
O ×2 at 0.7385 0.3292 0.8875
O ×2 at 0.1219 0.0210 0.2711
O ×2 at 0.8879 0.2285 0.5048
O ×2 at 0.3259 0.1507 0.5902
O ×2 at 0.7287 0.1606 0.1174
O ×2 at 0.3260 0.5114 0.8036
O ×2 at 0.3225 0.3518 0.4034
Volume 292.7 Å³ per formula unit, formation energy -6388 kJ/mol

Li2VP2O7
Space group P-1 (No. 2), 24 atoms in the conventional cell
Cell: a = 5.163 Å, b = 6.619 Å, c = 8.540 Å, α = 111.43 °, β = 96.90 °, γ = 104.82 °
Li ×2 at 0.1740 0.7239 0.0619
Li ×2 at 0.3164 0.2041 0.7185
V ×2 at 0.0888 0.5937 0.3665
P ×2 at 0.2348 0.1366 0.3614
P ×2 at 0.5954 0.6819 0.8900
O ×2 at 0.0822 0.8845 0.3130
O ×2 at 0.0462 0.2831 0.4013
O ×2 at 0.3229 0.5177 0.7712
O ×2 at 0.1816 0.4355 0.1191
O ×2 at 0.4293 0.1932 0.9302
O ×2 at 0.5080 0.7734 0.4983
O ×2 at 0.7003 0.8761 0.8196
Volume 127.6 Å³ per formula unit, formation energy -2964 kJ/mol